## Relaxed crystal structure (computed, ±0.03 eV/atom)

### AgAuCl4
Space group C2/c (No. 15), 24 atoms in the conventional cell
Cell: a = 12.422 Å, b = 4.052 Å, c = 12.986 Å, β = 117.77 °
Ag ×4 at 0.5000 0.0128 0.2500; neighbours 6 Cl at 2.70–2.87 Å
Au ×4 at 0.5000 0.5000 0.0000; neighbours 4 Cl at 2.28 Å
Cl ×8 at 0.6200 0.5156 0.9100; neighbours 1 Au at 2.28 Å, 2 Ag at 2.70–2.87 Å
Cl ×8 at 0.6390 0.1840 0.6483; neighbours 1 Au at 2.29 Å, 1 Ag at 2.74 Å
Volume 144.6 Å³ per formula unit, formation energy -0.474 eV/atom